# Reactions of solids, 0 K (calculated)

MgTe + ZnCl2 ⟶ MgCl2 + ZnTe   -32 ± 3 kcal/mol
SrF2 + ZnS ⟶ SrS + ZnF2   43 ± 3 kcal/mol
3 CsBr + NdCl3 ⟶ 3 CsCl + NdBr3   15 ± 1.7 kcal/mol
Na2O + ZnCl2 ⟶ 2 NaCl + ZnO   -82 ± 2 kcal/mol
3 CaSe + 2 GdCl3 ⟶ 3 CaCl2 + Gd2Se3   -18 ± 10 kcal/mol
3 CdI2 + 2 YN ⟶ Cd3N2 + 2 YI3   78 ± 10 kcal/mol
3 BeO + Nd2S3 ⟶ 3 BeS + Nd2O3   101 ± 6 kcal/mol
6 KCl + Y2O3 ⟶ 3 K2O + 2 YCl3   349 ± 7 kcal/mol
3 Li2Te + 2 LuCl3 ⟶ 6 LiCl + Lu2Te3   -65 ± 12 kcal/mol
3 Cs2S + Nd2Te3 ⟶ 3 Cs2Te + Nd2S3   -76 ± 10 kcal/mol